MgL2Tc, L = Ho, Er, Tm and Lu, space group Fm-3m (No. 225) (computed, ±0.05 eV/atom)

- MgHo2Tc: a 7.041 Å, volume per formula unit 87.3 Å³, L–Mg distance 3.05 Å, formation energy from the elements -0.018 eV/atom
- MgEr2Tc: a 7.018 Å, volume per formula unit 86.4 Å³, L–Mg distance 3.04 Å, formation energy from the elements -0.023 eV/atom
- MgTm2Tc: a 6.994 Å, volume per formula unit 85.5 Å³, L–Mg distance 3.03 Å, formation energy from the elements -0.021 eV/atom
- MgLu2Tc: a 6.954 Å, volume per formula unit 84.1 Å³, L–Mg distance 3.01 Å, formation energy from the elements -0.019 eV/atom